## Crystal structures (calculated, machine-learned potential, ±0.7 kcal/mol per atom)

### MgSbNS2F6
Space group C2 (No. 5), 22 atoms in the conventional cell
Cell: a = 10.660 Å, b = 7.335 Å, c = 6.613 Å, β = 107.52 °
Mg ×2 at 0.5000 0.5708 0.0000; neighbours 4 F at 1.83–1.89 Å
Sb ×2 at 0.5000 0.4979 0.5000; neighbours 4 F at 1.91–2.13 Å
S ×4 at 0.3541 0.0830 0.9637; neighbours 1 N at 1.50 Å
N ×2 at 0.5000 0.0754 0.0000; neighbours 2 S at 1.50 Å
F ×4 at 0.9191 0.9366 0.7502; neighbours 1 Mg at 1.89 Å, 1 Sb at 2.13 Å
F ×4 at 0.3814 0.6808 0.1110; neighbours 1 Mg at 1.83 Å
F ×4 at 0.6265 0.3215 0.6450; neighbours 1 Sb at 1.91 Å
Volume 246.5 Å³ per formula unit, formation energy -460 kcal/mol

---

### Li4Co3Mn3Nb2O16
Space group P1 (No. 1), 28 atoms in the conventional cell
Cell: a = 5.748 Å, b = 5.780 Å, c = 9.494 Å, α = 88.07 °, β = 89.59 °, γ = 61.00 °
Li ×1 at 0.6634 0.6832 0.9037; neighbours 4 O at 1.91–1.96 Å
Li ×1 at 0.9835 0.0131 0.9926; neighbours 4 O at 1.79–1.94 Å
Li ×1 at 0.0034 0.9846 0.4910; neighbours 4 O at 1.76–1.95 Å
Li ×1 at 0.3421 0.3244 0.3995; neighbours 4 O at 1.89–2.04 Å
Mn ×1 at 0.8247 0.3455 0.2157; neighbours 6 O at 1.86–2.00 Å
Mn ×1 at 0.6652 0.1664 0.7165; neighbours 6 O at 1.90–2.27 Å
Mn ×1 at 0.1715 0.1662 0.7166; neighbours 6 O at 1.90–2.25 Å
Nb ×1 at 0.6666 0.6667 0.4894; neighbours 6 O at 1.88–2.18 Å
Nb ×1 at 0.3114 0.3698 0.9946; neighbours 6 O at 1.88–2.22 Å
Co ×1 at 0.8266 0.8345 0.2144; neighbours 6 O at 1.89–2.01 Å
Co ×1 at 0.3354 0.8372 0.2140; neighbours 6 O at 1.97–2.14 Å
Co ×1 at 0.1744 0.6534 0.7150; neighbours 6 O at 1.88–1.96 Å
O ×1 at 0.8652 0.7894 0.5929; neighbours 1 Nb at 1.90 Å, 1 Li at 1.90 Å, 1 Co at 1.93 Å, 1 Mn at 2.27 Å
O ×1 at 0.5420 0.9568 0.3466; neighbours 2 Co at 1.91–2.09 Å, 1 Li at 1.95 Å, 1 Nb at 1.96 Å
O ×1 at 0.6731 0.6656 0.1107; neighbours 1 Mn at 1.87 Å, 2 Co at 1.90–1.97 Å, 1 Li at 1.96 Å
O ×1 at 0.9868 0.0092 0.3055; neighbours 1 Li at 1.76 Å, 1 Mn at 1.88 Å, 2 Co at 1.89–1.97 Å
O ×1 at 0.0068 0.9832 0.8051; neighbours 1 Li at 1.79 Å, 1 Co at 1.90 Å, 2 Mn at 1.90 Å
O ×1 at 0.3464 0.7996 0.5887; neighbours 1 Nb at 1.88 Å, 1 Li at 1.95 Å, 1 Co at 1.96 Å, 1 Mn at 2.25 Å
O ×1 at 0.9706 0.5110 0.3281; neighbours 1 Mn at 1.90 Å, 1 Co at 1.93 Å, 1 Li at 1.98 Å, 1 Nb at 2.18 Å
O ×1 at 0.5468 0.4870 0.3436; neighbours 1 Mn at 1.86 Å, 1 Li at 1.89 Å, 1 Nb at 2.07 Å, 1 Co at 2.14 Å
O ×1 at 0.1377 0.6823 0.0957; neighbours 1 Nb at 1.88 Å, 1 Li at 1.91 Å, 2 Co at 1.94–2.10 Å
O ×1 at 0.8526 0.3074 0.5936; neighbours 1 Li at 1.93 Å, 2 Mn at 1.98 Å, 1 Nb at 2.04 Å
O ×1 at 0.4656 0.5081 0.8466; neighbours 1 Co at 1.91 Å, 1 Li at 1.94 Å, 1 Nb at 2.00 Å, 1 Mn at 2.17 Å
O ×1 at 0.0291 0.5039 0.8431; neighbours 1 Co at 1.88 Å, 1 Li at 1.93 Å, 1 Nb at 2.01 Å, 1 Mn at 2.13 Å
O ×1 at 0.3381 0.3326 0.6137; neighbours 2 Mn at 1.90 Å, 1 Co at 1.91 Å, 1 Li at 2.04 Å
O ×1 at 0.6594 0.1773 0.1011; neighbours 1 Li at 1.94 Å, 1 Mn at 2.00 Å, 1 Co at 2.01 Å, 1 Nb at 2.01 Å
O ×1 at 0.4768 0.0459 0.8425; neighbours 1 Li at 1.91 Å, 2 Mn at 1.94 Å, 1 Nb at 2.22 Å
O ×1 at 0.1355 0.1957 0.0875; neighbours 1 Li at 1.91 Å, 1 Nb at 1.93 Å, 1 Mn at 1.99 Å, 1 Co at 2.14 Å
Volume 275.7 Å³ per formula unit, formation energy -1375 kcal/mol

---

### Li3Ni3FeO8
Space group R-3 (No. 148), 45 atoms in the conventional cell
Cell: a = 5.701 Å, c = 14.193 Å
Li ×9 at 0.1667 0.8333 0.8333; neighbours 6 O at 1.99–2.17 Å
Fe ×3 at 0.0000 0.0000 0.0000; neighbours 6 O at 1.87 Å
Ni ×9 at 0.8333 0.1667 0.6667; neighbours 6 O at 1.90–2.08 Å
O ×6 at 0.0000 0.0000 0.7348; neighbours 3 Ni at 1.91 Å, 3 Li at 2.16 Å
O ×18 at 0.4674 0.4877 0.7398; neighbours 1 Fe at 1.87 Å, 2 Ni at 1.90–2.08 Å, 2 Li at 1.99–2.17 Å
Volume 133.1 Å³ per formula unit, formation energy -516 kcal/mol

## Crystal structures (±0.03 eV per atom)

### Cs2HgScF6
Space group Fm-3m (No. 225), 40 atoms in the conventional cell
Cell: a = 9.144 Å
Cs ×8 at 0.7500 0.7500 0.2500; neighbours 12 F at 3.24 Å
Sc ×4 at 0.0000 0.5000 0.0000; neighbours 6 F at 2.01 Å
Hg ×4 at 0.5000 0.5000 0.0000; neighbours 6 F at 2.56 Å
F ×24 at 0.7201 0.0000 0.0000; neighbours 1 Sc at 2.01 Å, 1 Hg at 2.56 Å, 4 Cs at 3.24 Å
Volume 191.1 Å³ per formula unit, formation energy -30.64 eV per formula unit
Same arrangement of atoms: Cs2KYCl6, Cs2InSbF6, K2TlAlBr6, Rb2KGaBr6

### Ba20Ga5Ru7O44
Space group Pm (No. 6), 76 atoms in the conventional cell
Cell: a = 11.070 Å, b = 5.781 Å, c = 18.804 Å, β = 90.08 °
Ba: neighbours 8 to 11 O at 2.45–3.61 Å
Ga: neighbours 4 to 6 O at 1.80–2.12 Å
Ru: neighbours 6 O at 1.86–2.10 Å, 0 to 1 Ru at 2.69–2.71 Å
O: neighbours 0 to 2 Ga at 1.80–2.12 Å, 4 to 5 Ba at 2.45–3.61 Å, 0 to 2 Ru at 1.86–2.10 Å
Volume 1203.4 Å³ per formula unit, formation energy -183.81 eV per formula unit